# La2O3 with oxides of group 6 (computed, ±14 kJ/mol)

element,reaction,energy per formula unit of product (kJ/mol)
Cr,CrO3 + La2O3 → La2CrO6,-208
Mo,MoO3 + La2O3 → La2MoO6,-180
W,WO3 + La2O3 → La2WO6,-183

* * *

# CaO with oxides of the 5d metals (±1.9 kcal/mol)

element  reaction             energy per formula unit of product (kcal/mol)  change in volume (%)
Hf       HfO2 + CaO = CaHfO3  −10                                            2.2
W        WO2 + CaO = CaWO3    2                                              −1.5
Os       OsO2 + CaO = CaOsO3  −3                                             −3.5
Ir       IrO2 + CaO = CaIrO3  −5                                             −5.3
Pt       PtO2 + CaO = CaPtO3  −16                                            −4.6

* * *

# B2O3 with oxides of the lanthanides (±0.08 eV)

La: reaction La2O3 + B2O3 ⟶ 2 LaBO3; energy per formula unit of product -1.18 eV. Ce: reaction Ce2O3 + B2O3 ⟶ 2 CeBO3; energy per formula unit of product -1.02 eV. Pr: reaction Pr2O3 + B2O3 ⟶ 2 PrBO3; energy per formula unit of product -0.96 eV. Nd: reaction Nd2O3 + B2O3 ⟶ 2 NdBO3; energy per formula unit of product -0.92 eV. Sm: reaction Sm2O3 + B2O3 ⟶ 2 SmBO3; energy per formula unit of product -0.83 eV. Eu: reaction Eu2O3 + B2O3 ⟶ 2 EuBO3; energy per formula unit of product -0.76 eV. Gd: reaction Gd2O3 + B2O3 ⟶ 2 GdBO3; energy per formula unit of product -0.90 eV. Tb: reaction Tb2O3 + B2O3 ⟶ 2 TbBO3; energy per formula unit of product -0.42 eV. Dy: reaction Dy2O3 + B2O3 ⟶ 2 DyBO3; energy per formula unit of product -0.73 eV. Ho: reaction Ho2O3 + B2O3 ⟶ 2 HoBO3; energy per formula unit of product -0.85 eV. Er: reaction Er2O3 + B2O3 ⟶ 2 ErBO3; energy per formula unit of product -0.86 eV. Tm: reaction Tm2O3 + B2O3 ⟶ 2 TmBO3; energy per formula unit of product -0.33 eV. Yb: reaction Yb2O3 + B2O3 ⟶ 2 YbBO3; energy per formula unit of product -0.65 eV. Lu: reaction Lu2O3 + B2O3 ⟶ 2 LuBO3; energy per formula unit of product -0.59 eV.

* * *

# Li2O with oxides of the 3d metals (±1.5 kcal/mol)

- Sc: reaction Sc2O3 + Li2O ⟶ 2 LiScO2, reaction energy per formula unit formed −9 kcal/mol
- Cr: reaction Cr2O3 + Li2O ⟶ 2 LiCrO2, reaction energy per formula unit formed −15 kcal/mol
- Fe: reaction Fe2O3 + Li2O ⟶ 2 LiFeO2, reaction energy per formula unit formed −11 kcal/mol

* * *

# Crystal structures (±0.03 eV/atom)

MnPO3
Space group P2_1/c (No. 14), 40 atoms in the conventional cell
Cell: a = 7.427 Å, b = 8.123 Å, c = 9.229 Å, β = 115.63 °
Mn ×4 at 0.4925 0.6945 0.9997; neighbours 5 O at 2.04–2.23 Å
Mn ×4 at 0.8373 0.1374 0.9328; neighbours 5 O at 2.05–2.30 Å
P ×4 at 0.8798 0.6469 0.7506; neighbours 3 O at 1.51–1.55 Å, 1 P at 2.21 Å
P ×4 at 0.6327 0.0058 0.2500; neighbours 3 O at 1.52–1.54 Å, 1 P at 2.21 Å
O ×4 at 0.4522 0.9273 0.1101; neighbours 1 P at 1.54 Å, 2 Mn at 2.08–2.23 Å
O ×4 at 0.9365 0.5635 0.6251; neighbours 1 P at 1.55 Å, 2 Mn at 2.06–2.29 Å
O ×4 at 0.9442 0.1666 0.5870; neighbours 1 P at 1.51 Å, 1 Mn at 2.05 Å
O ×4 at 0.7677 0.8067 0.6894; neighbours 1 P at 1.51 Å, 1 Mn at 2.04 Å
O ×4 at 0.3999 0.4938 0.0983; neighbours 1 P at 1.52 Å, 2 Mn at 2.10–2.12 Å
O ×4 at 0.3337 0.6876 0.2787; neighbours 1 P at 1.54 Å, 2 Mn at 2.09–2.30 Å
Volume 62.7 Å³ per formula unit, formation energy -2.280 eV/atom

Li2Ti7Nb6O30
Space group P1 (No. 1), 45 atoms in the conventional cell
Cell: a = 5.102 Å, b = 5.103 Å, c = 23.533 Å, α = 90.04 °, β = 90.23 °, γ = 119.98 °
Li ×1 at 0.6674 0.3354 0.7923; neighbours 6 O at 1.96–2.02 Å
Li ×1 at 0.6602 0.3170 0.5258; neighbours 6 O at 1.92–2.39 Å
Ti ×1 at 0.0042 0.0097 0.7134; neighbours 6 O at 1.88–2.07 Å
Ti ×1 at 0.0026 0.9931 0.1169; neighbours 6 O at 1.81–2.12 Å, 1 Ti at 2.87 Å
Ti ×1 at 0.0151 0.0214 0.9949; neighbours 6 O at 1.84–2.05 Å, 1 Ti at 2.87 Å
Ti ×1 at 0.9927 0.9799 0.3035; neighbours 6 O at 1.81–2.14 Å
Ti ×1 at 0.6634 0.3317 0.0235; neighbours 6 O at 1.77–2.34 Å, 1 Nb at 2.89 Å
Ti ×1 at 0.6650 0.3292 0.2809; neighbours 6 O at 1.83–2.14 Å, 1 Nb at 2.86 Å
Ti ×1 at 0.6640 0.3280 0.6848; neighbours 6 O at 1.79–2.28 Å
Nb ×1 at 0.9971 0.9827 0.5861; neighbours 6 O at 1.84–2.17 Å
Nb ×1 at 0.3544 0.6787 0.8030; neighbours 6 O at 1.82–2.24 Å
Nb ×1 at 0.3154 0.6344 0.4936; neighbours 6 O at 1.83–2.13 Å
Nb ×1 at 0.3332 0.6569 0.1955; neighbours 6 O at 1.85–2.18 Å
Nb ×1 at 0.6912 0.3779 0.9011; neighbours 6 O at 1.86–2.13 Å, 1 Ti at 2.89 Å
Nb ×1 at 0.6741 0.3051 0.4021; neighbours 6 O at 1.86–2.12 Å, 1 Ti at 2.86 Å
O ×1 at 0.9921 0.6018 0.8464; neighbours 2 Nb at 1.89–1.98 Å, 1 Li at 1.99 Å
O ×1 at 0.9339 0.6892 0.6527; neighbours 2 Ti at 1.83–2.06 Å, 1 Nb at 2.08 Å
O ×1 at 0.0076 0.6700 0.2528; neighbours 2 Ti at 1.87–2.01 Å, 1 Nb at 2.17 Å
O ×1 at 0.3002 0.9579 0.5489; neighbours 2 Nb at 1.84–2.13 Å, 1 Li at 1.92 Å
O ×1 at 0.7233 0.6739 0.9517; neighbours 1 Nb at 1.86 Å, 2 Ti at 1.93–2.34 Å
O ×1 at 0.3587 0.0957 0.9560; neighbours 2 Ti at 1.84–2.12 Å, 1 Nb at 2.05 Å
O ×1 at 0.6591 0.6843 0.5485; neighbours 2 Nb at 1.85–2.08 Å, 1 Li at 1.95 Å
O ×1 at 0.6691 0.9903 0.2535; neighbours 2 Ti at 1.85–2.05 Å, 1 Nb at 2.18 Å
O ×1 at 0.3061 0.2494 0.6524; neighbours 2 Ti at 1.83–2.02 Å, 1 Nb at 2.15 Å
O ×1 at 0.5976 0.0044 0.8472; neighbours 2 Nb at 1.82–2.13 Å, 1 Li at 2.01 Å
O ×1 at 0.3320 0.3330 0.2523; neighbours 2 Ti at 1.83–2.14 Å, 1 Nb at 2.12 Å
O ×1 at 0.7446 0.0617 0.6515; neighbours 2 Ti at 1.79–2.07 Å, 1 Nb at 2.17 Å
O ×1 at 0.6137 0.0026 0.4531; neighbours 2 Nb at 1.86–1.98 Å, 1 Li at 2.27 Å
O ×1 at 0.3956 0.3943 0.8464; neighbours 2 Nb at 1.87–2.01 Å, 1 Li at 2.02 Å
O ×1 at 0.7440 0.0619 0.0541; neighbours 3 Ti at 1.77–2.12 Å
O ×1 at 0.9274 0.2947 0.9554; neighbours 2 Ti at 1.91–2.17 Å, 1 Nb at 1.94 Å
O ×1 at 0.2901 0.9542 0.1554; neighbours 1 Ti at 1.81 Å, 1 Nb at 1.89 Å
O ×1 at 0.0292 0.3275 0.5483; neighbours 2 Nb at 1.91–1.99 Å, 1 Li at 1.93 Å
O ×1 at 0.9231 0.2660 0.3456; neighbours 1 Nb at 1.92 Å, 2 Ti at 1.94–2.14 Å
O ×1 at 0.3426 0.0137 0.7466; neighbours 2 Ti at 1.88–2.18 Å, 1 Li at 1.97 Å, 1 Nb at 2.19 Å
O ×1 at 0.0400 0.3293 0.1555; neighbours 1 Nb at 1.85 Å, 1 Ti at 1.86 Å
O ×1 at 0.3531 0.0828 0.3448; neighbours 2 Ti at 1.90–2.10 Å, 1 Nb at 1.98 Å
O ×1 at 0.9888 0.3370 0.7465; neighbours 2 Ti at 1.88–2.18 Å, 1 Li at 1.96 Å, 1 Nb at 2.24 Å
O ×1 at 0.9886 0.6076 0.4515; neighbours 2 Nb at 1.88–1.95 Å, 1 Li at 2.37 Å
O ×1 at 0.3061 0.2628 0.0544; neighbours 3 Ti at 1.83–2.08 Å
O ×1 at 0.9471 0.7032 0.0511; neighbours 3 Ti at 1.83–2.06 Å
O ×1 at 0.3879 0.3819 0.4496; neighbours 2 Nb at 1.83–2.03 Å, 1 Li at 2.39 Å
O ×1 at 0.6624 0.6675 0.7479; neighbours 2 Ti at 1.93–2.28 Å, 1 Li at 2.00 Å, 1 Nb at 2.06 Å
O ×1 at 0.7384 0.6500 0.3443; neighbours 2 Ti at 1.81–2.10 Å, 1 Nb at 2.12 Å
O ×1 at 0.6643 0.7035 0.1545; neighbours 1 Ti at 1.85 Å, 1 Nb at 1.86 Å
Volume 530.7 Å³ per formula unit, formation energy -2.943 eV/atom

* * *

# Crystal structures (±0.05 eV/atom)

### Tl4CO5
Space group P1 (No. 1), 20 atoms in the conventional cell
Cell: a = 7.105 Å, b = 7.150 Å, c = 8.241 Å, α = 89.96 °, β = 89.93 °, γ = 62.28 °
Tl ×1 at 0.2127 0.2351 0.0677; neighbours 4 O at 2.42–2.81 Å
Tl ×1 at 0.7712 0.7961 0.0681; neighbours 4 O at 2.40–2.89 Å
Tl ×1 at 0.7867 0.7652 0.5663; neighbours 4 O at 2.42–2.82 Å
Tl ×1 at 0.2297 0.2032 0.5696; neighbours 4 O at 2.40–2.90 Å
Tl ×1 at 0.3261 0.6635 0.4991; neighbours 4 O at 2.18–2.51 Å, 1 Tl at 2.71 Å
Tl ×1 at 0.6736 0.3367 0.9991; neighbours 4 O at 2.18–2.53 Å, 1 Tl at 2.71 Å
Tl ×1 at 0.6683 0.3306 0.3676; neighbours 3 O at 2.17–2.31 Å, 1 Tl at 2.71 Å
Tl ×1 at 0.3316 0.6693 0.8675; neighbours 3 O at 2.17–2.31 Å, 1 Tl at 2.71 Å
C ×1 at 0.1601 0.8509 0.1979; neighbours 3 O at 1.28–1.31 Å
C ×1 at 0.8396 0.1486 0.6975; neighbours 3 O at 1.27–1.31 Å
O ×1 at 0.8622 0.3832 0.1882; neighbours 4 Tl at 2.17–2.89 Å
O ×1 at 0.6164 0.1454 0.1800; neighbours 4 Tl at 2.18–2.79 Å
O ×1 at 0.1360 0.6199 0.6886; neighbours 4 Tl at 2.17–2.90 Å
O ×1 at 0.3861 0.8531 0.6799; neighbours 4 Tl at 2.18–2.78 Å
O ×1 at 0.0962 0.9104 0.0492; neighbours 1 C at 1.31 Å, 3 Tl at 2.31–2.81 Å
O ×1 at 0.9054 0.0908 0.5488; neighbours 1 C at 1.31 Å, 3 Tl at 2.31–2.82 Å
O ×1 at 0.0978 0.7313 0.2726; neighbours 1 C at 1.29 Å, 2 Tl at 2.37–2.73 Å
O ×1 at 0.2857 0.9074 0.2676; neighbours 1 C at 1.28 Å, 2 Tl at 2.51–2.71 Å
O ×1 at 0.9035 0.2654 0.7745; neighbours 1 C at 1.29 Å, 2 Tl at 2.36–2.73 Å
O ×1 at 0.7112 0.0938 0.7647; neighbours 1 C at 1.27 Å, 2 Tl at 2.53–2.70 Å
Volume 185.3 Å³ per formula unit, formation energy -0.867 eV/atom

### TlCNO
Space group Ima2 (No. 46), 16 atoms in the conventional cell
Cell: a = 7.184 Å, b = 6.177 Å, c = 6.210 Å
Tl ×4 at 0.5000 0.5000 0.7359; neighbours 4 N at 2.90–3.05 Å, 4 O at 2.96–3.08 Å
C ×4 at 0.7500 0.5004 0.2553; neighbours 1 N at 1.19 Å, 1 O at 1.22 Å
N ×4 at 0.7500 0.3666 0.3936; neighbours 1 C at 1.19 Å, 4 Tl at 2.90–3.05 Å
O ×4 at 0.2500 0.1380 0.6152; neighbours 1 C at 1.22 Å, 4 Tl at 2.96–3.08 Å
Volume 68.9 Å³ per formula unit, formation energy -0.446 eV/atom

### MgV6H6O18
Space group P1 (No. 1), 31 atoms in the conventional cell
Cell: a = 5.177 Å, b = 7.753 Å, c = 8.948 Å, α = 77.38 °, β = 87.48 °, γ = 77.97 °
Mg ×1 at 0.9420 0.3835 0.5112; neighbours 6 O at 2.02–2.26 Å
V ×1 at 0.5346 0.1582 0.4182; neighbours 5 O at 1.61–2.03 Å
V ×1 at 0.4358 0.8224 0.9798; neighbours 5 O at 1.62–2.07 Å
V ×1 at 0.4577 0.7995 0.5781; neighbours 5 O at 1.62–2.06 Å
V ×1 at 0.5515 0.1744 0.0186; neighbours 5 O at 1.61–2.07 Å
V ×1 at 0.0652 0.0641 0.2419; neighbours 6 O at 1.61–2.34 Å
V ×1 at 0.9123 0.9405 0.7507; neighbours 6 O at 1.62–2.41 Å
H ×1 at 0.8371 0.5553 0.2282; neighbours 1 O at 0.98 Å
H ×1 at 0.3092 0.3866 0.1925; neighbours 1 O at 0.97 Å
H ×1 at 0.9878 0.6693 0.2956; neighbours 1 O at 0.98 Å
H ×1 at 0.0637 0.5767 0.6860; neighbours 1 O at 0.98 Å
H ×1 at 0.6801 0.5995 0.8206; neighbours 1 O at 0.97 Å
H ×1 at 0.1381 0.3814 0.7766; neighbours 1 O at 0.97 Å
O ×1 at 0.3478 0.9786 0.4019; neighbours 3 V at 1.88–2.00 Å
O ×1 at 0.6436 0.0003 0.8974; neighbours 3 V at 1.88–1.93 Å
O ×1 at 0.6521 0.9787 0.5863; neighbours 3 V at 1.84–1.97 Å
O ×1 at 0.3384 0.9977 0.0978; neighbours 3 V at 1.87–1.94 Å
O ×1 at 0.8375 0.2209 0.3714; neighbours 2 V at 1.74–2.03 Å, 1 Mg at 2.12 Å
O ×1 at 0.1335 0.8097 0.9244; neighbours 2 V at 1.69–1.93 Å
O ×1 at 0.1508 0.7743 0.6438; neighbours 2 V at 1.70–1.97 Å
O ×1 at 0.8480 0.2071 0.0682; neighbours 2 V at 1.70–1.95 Å
O ×1 at 0.3659 0.2562 0.2083; neighbours 1 H at 0.97 Å, 3 V at 2.03–2.34 Å
O ×1 at 0.6212 0.7298 0.7939; neighbours 1 H at 0.97 Å, 3 V at 2.06–2.41 Å
O ×1 at 0.9171 0.8972 0.2872; neighbours 1 V at 1.61 Å
O ×1 at 0.0023 0.1300 0.6818; neighbours 1 V at 1.62 Å, 1 Mg at 2.18 Å
O ×1 at 0.3592 0.3157 0.4932; neighbours 1 V at 1.61 Å, 1 Mg at 2.12 Å
O ×1 at 0.5525 0.6398 0.1034; neighbours 1 V at 1.62 Å
O ×1 at 0.6036 0.6177 0.5228; neighbours 1 V at 1.62 Å, 1 Mg at 2.26 Å
O ×1 at 0.4210 0.3525 0.8960; neighbours 1 V at 1.61 Å
O ×1 at 0.9838 0.5435 0.2973; neighbours 2 H at 0.98 Å, 1 Mg at 2.07 Å
O ×1 at 0.0067 0.4608 0.7050; neighbours 2 H at 0.97 Å, 1 Mg at 2.02 Å
Volume 342.7 Å³ per formula unit, formation energy -2.062 eV/atom

### Sr2LaNbO6
Space group Fm-3m (No. 225), 40 atoms in the conventional cell
Cell: a = 8.572 Å
Sr ×8 at 0.7500 0.2500 0.7500; neighbours 12 O at 3.04 Å
La ×4 at 0.0000 0.5000 0.0000; neighbours 6 O at 2.31 Å
Nb ×4 at 0.5000 0.5000 0.0000; neighbours 6 O at 1.97 Å
O ×24 at 0.2300 0.0000 0.0000; neighbours 1 Nb at 1.97 Å, 1 La at 2.31 Å, 4 Sr at 3.04 Å
Volume 157.5 Å³ per formula unit, formation energy -3.171 eV/atom
Same arrangement of atoms: Cs2KSbI6, ZnY2ZrO6, Sr2ScReO6, RbK2ScBr6